Relaxed crystal structure (calculated, ±1.2 kcal/mol per atom)

NbFeAl
Space group Amm2 (No. 38), 24 atoms in the conventional cell
Cell: a = 8.148 Å, b = 4.976 Å, c = 8.491 Å
Nb ×4 at 0.3081 0.5000 0.8359; neighbours 5 Fe at 2.85–2.94 Å, 7 Al at 2.87–2.96 Å, 4 Nb at 2.98–3.13 Å
Nb ×4 at 0.1823 0.5000 0.1660; neighbours 5 Al at 2.82–2.93 Å, 7 Fe at 2.86–2.97 Å, 4 Nb at 2.97–3.05 Å
Al ×4 at 0.2426 0.5000 0.4934; neighbours 4 Fe at 2.46–2.48 Å, 2 Al at 2.59 Å, 6 Nb at 2.82–2.96 Å
Al ×4 at 0.5000 0.7438 0.0909; neighbours 2 Fe at 2.41–2.51 Å, 4 Al at 2.43–2.59 Å, 6 Nb at 2.90–2.93 Å
Fe ×2 at 0.5000 0.5000 0.3367; neighbours 6 Al at 2.41–2.51 Å, 6 Nb at 2.94–2.97 Å
Fe ×4 at 0.0000 0.2601 0.9108; neighbours 4 Fe at 2.37–2.59 Å, 2 Al at 2.46 Å, 6 Nb at 2.85–2.89 Å
Fe ×2 at 0.0000 0.5000 0.6693; neighbours 4 Fe at 2.37–2.55 Å, 2 Al at 2.48 Å, 6 Nb at 2.88–2.90 Å
Volume 43.0 Å³ per formula unit, formation energy -22 kcal/mol

* * *

Relaxed crystal structures (±5 kJ/mol per atom)

Nd6Fe9Al5
Space group I4/mcm (No. 140), 80 atoms in the conventional cell
Cell: a = 8.162 Å, c = 23.080 Å
Nd ×8 at 0.5000 0.5000 0.1073; neighbours 8 Fe at 3.06–3.22 Å, 5 Al at 3.26–3.29 Å, 5 Nd at 3.61–4.95 Å
Nd ×16 at 0.6681 0.1681 0.1922; neighbours 1 Fe at 3.10 Å, 5 Al at 3.25–3.32 Å, 10 Nd at 3.27–4.29 Å
Al ×16 at 0.1199 0.6199 0.0966; neighbours 6 Fe at 2.52–2.66 Å, 1 Al at 2.77 Å, 5 Nd at 3.25–3.30 Å
Al ×4 at 0.5000 0.5000 0.2500; neighbours 10 Nd at 3.29–3.32 Å
Fe ×16 at 0.6754 0.1754 0.0581; neighbours 6 Fe at 2.43–2.68 Å, 3 Al at 2.52–2.61 Å, 3 Nd at 3.10–3.22 Å
Fe ×4 at 0.0000 0.5000 0.5000; neighbours 8 Fe at 2.43 Å, 4 Al at 2.62 Å
Fe ×16 at 0.5692 0.7099 0.0000; neighbours 8 Fe at 2.43–2.58 Å, 2 Al at 2.66 Å, 2 Nd at 3.06 Å
Volume 384.4 Å³ per formula unit, formation energy −417 kJ/mol

Nd2Fe15Al2
Space group R-3m (No. 166), 57 atoms in the conventional cell
Cell: a = 8.549 Å, c = 12.655 Å
Nd ×6 at 0.6667 0.3333 0.9864; neighbours 18 Fe at 3.04–3.36 Å, 1 Al at 3.10 Å, 4 Nd at 3.87–4.95 Å
Al ×6 at 0.6667 0.3333 0.2311; neighbours 1 Al at 2.59 Å, 12 Fe at 2.60–2.82 Å, 1 Nd at 3.10 Å
Fe ×9 at 0.5000 0.5000 0.5000; neighbours 8 Fe at 2.46 Å, 2 Al at 2.60 Å, 2 Nd at 3.36 Å
Fe ×18 at 0.2929 0.2929 0.0000; neighbours 9 Fe at 2.47–3.54 Å, 2 Al at 2.82 Å, 2 Nd at 3.04 Å
Fe ×18 at 0.4991 0.5009 0.8425; neighbours 8 Fe at 2.46–2.67 Å, 1 Al at 2.63 Å, 3 Nd at 3.08–3.27 Å
Volume 267.0 Å³ per formula unit, formation energy −40 kJ/mol